# Relaxed crystal structures (calculated, machine-learned potential, ±5 kJ/mol per atom)

Ba2B5ClO9
Space group Pnn2 (No. 34), 68 atoms in the conventional cell
Cell: a = 11.526 Å, b = 11.594 Å, c = 6.654 Å
Ba ×4 at 0.7311 0.0196 0.9955; neighbours 7 O at 2.66–3.01 Å, 2 Cl at 3.08–3.11 Å
Ba ×4 at 0.4557 0.7452 0.6481; neighbours 7 O at 2.64–3.08 Å, 2 Cl at 3.05–3.10 Å
B ×4 at 0.8140 0.2711 0.8440; neighbours 4 O at 1.46–1.49 Å
B ×4 at 0.2003 0.8196 0.4983; neighbours 4 O at 1.47–1.48 Å
B ×4 at 0.5097 0.7522 0.1288; neighbours 3 O at 1.36 Å
B ×4 at 0.2751 0.5439 0.9627; neighbours 3 O at 1.36–1.39 Å
B ×4 at 0.2154 0.2137 0.6789; neighbours 4 O at 1.45–1.52 Å
Cl ×2 at 0.0000 0.0000 0.0023; neighbours 4 Ba at 3.05–3.11 Å
Cl ×2 at 0.0000 0.5000 0.2667; neighbours 4 Ba at 3.08–3.10 Å
O ×4 at 0.4261 0.2973 0.9793; neighbours 2 B at 1.37–1.48 Å, 1 Ba at 2.64 Å
O ×4 at 0.2680 0.7302 0.3929; neighbours 2 B at 1.45–1.48 Å, 2 Ba at 2.76–3.01 Å
O ×4 at 0.7533 0.8785 0.3081; neighbours 2 B at 1.39–1.49 Å, 2 Ba at 2.66–2.94 Å
O ×4 at 0.2322 0.8188 0.7121; neighbours 2 B at 1.46 Å, 2 Ba at 2.69–2.75 Å
O ×4 at 0.7740 0.0684 0.4053; neighbours 2 B at 1.36–1.47 Å, 1 Ba at 2.83 Å
O ×4 at 0.3933 0.7699 0.0962; neighbours 2 B at 1.37–1.52 Å, 2 Ba at 2.91–3.08 Å
O ×4 at 0.2062 0.0858 0.6502; neighbours 2 B at 1.36–1.50 Å, 1 Ba at 2.70 Å
O ×4 at 0.9382 0.2927 0.7989; neighbours 2 B at 1.36–1.48 Å, 1 Ba at 2.68 Å
O ×4 at 0.3091 0.2607 0.5560; neighbours 2 B at 1.46 Å, 2 Ba at 2.73–2.78 Å
Volume 222.3 Å³ per formula unit, formation energy -4904 kJ/mol

---

Ba3Pb2B3ClO9
Space group C222_1 (No. 20), 72 atoms in the conventional cell
Cell: a = 10.436 Å, b = 14.251 Å, c = 7.906 Å
Ba ×4 at 0.7332 0.0000 0.5000; neighbours 7 O at 2.71–2.86 Å, 2 Cl at 3.24 Å
Ba ×4 at 0.0000 0.1437 0.7500; neighbours 8 O at 2.66–2.86 Å
Ba ×4 at 0.0000 0.8479 0.7500; neighbours 10 O at 2.68–3.12 Å
B ×4 at 0.1243 0.0000 0.5000; neighbours 3 O at 1.37–1.39 Å
B ×8 at 0.7901 0.7167 0.9563; neighbours 3 O at 1.37 Å
Pb ×8 at 0.3529 0.1197 0.5772; neighbours 5 O at 2.27–3.03 Å, 2 Cl at 3.14–3.25 Å
Cl ×4 at 0.0000 0.5574 0.2500; neighbours 4 Pb at 3.14–3.25 Å, 2 Ba at 3.24 Å
O ×8 at 0.8290 0.8143 0.5040; neighbours 1 B at 1.37 Å, 3 Ba at 2.68–2.83 Å, 1 Pb at 2.84 Å
O ×8 at 0.1643 0.1975 0.5117; neighbours 1 B at 1.38 Å, 1 Pb at 2.32 Å, 2 Ba at 2.66–2.76 Å
O ×4 at 0.9926 0.0000 0.5000; neighbours 1 B at 1.37 Å, 5 Ba at 2.71–2.93 Å
O ×8 at 0.1893 0.0085 0.6529; neighbours 1 B at 1.39 Å, 1 Pb at 2.41 Å, 3 Ba at 2.86–3.12 Å
O ×8 at 0.8682 0.6633 0.8528; neighbours 1 B at 1.38 Å, 2 Pb at 2.27–3.03 Å, 2 Ba at 2.81–3.08 Å
Volume 294.0 Å³ per formula unit, formation energy -4597 kJ/mol

---

BaCoHBP2O9
Space group P-1 (No. 2), 30 atoms in the conventional cell
Cell: a = 5.288 Å, b = 7.946 Å, c = 8.271 Å, α = 88.32 °, β = 79.28 °, γ = 87.01 °
Ba ×2 at 0.2785 0.6887 0.8844; neighbours 10 O at 2.73–3.00 Å
Co ×2 at 0.2719 0.2017 0.8032; neighbours 6 O at 2.05–2.19 Å
B ×2 at 0.8882 0.7476 0.5473; neighbours 4 O at 1.45–1.48 Å
P ×2 at 0.7760 0.9410 0.8184; neighbours 4 O at 1.50–1.59 Å
P ×2 at 0.1997 0.5677 0.3023; neighbours 4 O at 1.52–1.56 Å
H ×2 at 0.7430 0.9530 0.4472; neighbours 1 O at 0.97 Å
O ×2 at 0.4464 0.6203 0.1923; neighbours 1 P at 1.52 Å, 1 Co at 2.11 Å, 2 Ba at 2.81–2.88 Å
O ×2 at 0.0380 0.1329 0.3398; neighbours 1 B at 1.47 Å, 1 P at 1.59 Å, 1 Ba at 3.00 Å
O ×2 at 0.7585 0.7930 0.9438; neighbours 1 P at 1.54 Å, 1 Co at 2.07 Å, 2 Ba at 2.79–2.84 Å
O ×2 at 0.2698 0.1673 0.5583; neighbours 1 H at 0.97 Å, 1 B at 1.45 Å, 1 Co at 2.05 Å
O ×2 at 0.0224 0.4293 0.7913; neighbours 1 P at 1.52 Å, 1 Co at 2.19 Å, 2 Ba at 2.73–3.00 Å
O ×2 at 0.1342 0.6751 0.4583; neighbours 1 B at 1.47 Å, 1 P at 1.54 Å
O ×2 at 0.5087 0.9831 0.7811; neighbours 1 P at 1.52 Å, 1 Co at 2.08 Å, 1 Ba at 2.73 Å
O ×2 at 0.2687 0.3847 0.3600; neighbours 1 B at 1.48 Å, 1 P at 1.56 Å, 1 Ba at 2.88 Å
O ×2 at 0.0901 0.9108 0.1342; neighbours 1 P at 1.50 Å, 1 Co at 2.12 Å, 1 Ba at 2.76 Å
Volume 170.5 Å³ per formula unit, formation energy -3677 kJ/mol

---

Ba2CoB6O12
Space group R-3 (No. 148), 63 atoms in the conventional cell
Cell: a = 7.043 Å, c = 16.512 Å
Ba ×6 at 0.0000 0.0000 0.7890; neighbours 12 O at 2.73–3.58 Å
Co ×3 at 0.3333 0.6667 0.6667; neighbours 6 O at 2.13 Å
B ×18 at 0.9454 0.7758 0.4114; neighbours 3 O at 1.32–1.41 Å
O ×18 at 0.1639 0.9481 0.4109; neighbours 2 B at 1.40 Å, 2 Ba at 2.88–3.58 Å
O ×18 at 0.0963 0.4289 0.5863; neighbours 1 B at 1.32 Å, 1 Co at 2.13 Å, 2 Ba at 2.73–2.84 Å
Volume 236.5 Å³ per formula unit, formation energy -5674 kJ/mol

---

CsBaB3O6
Space group P321 (No. 150), 66 atoms in the conventional cell
Cell: a = 12.481 Å, c = 7.395 Å
Cs ×3 at 0.3673 0.0000 0.0000; neighbours 10 O at 3.09–3.48 Å
Cs ×3 at 0.6983 0.0000 0.0000; neighbours 12 O at 3.06–3.99 Å
Ba ×3 at 0.7054 0.0000 0.5000; neighbours 8 O at 2.69–2.91 Å
Ba ×3 at 0.0000 0.3703 0.5000; neighbours 10 O at 2.70–3.17 Å
B ×6 at 0.2046 0.6265 0.2877; neighbours 3 O at 1.32–1.41 Å
B ×6 at 0.2663 0.7315 0.7110; neighbours 3 O at 1.32–1.41 Å
B ×6 at 0.9588 0.0884 0.7162; neighbours 3 O at 1.31–1.41 Å
O ×6 at 0.2476 0.5416 0.2850; neighbours 2 B at 1.40 Å, 1 Ba at 3.17 Å, 2 Cs at 3.46–3.99 Å
O ×6 at 0.4145 0.4991 0.2946; neighbours 1 B at 1.32 Å, 2 Ba at 2.69–2.79 Å, 2 Cs at 3.06–3.23 Å
O ×6 at 0.8750 0.9596 0.7198; neighbours 2 B at 1.40 Å, 1 Ba at 2.91 Å, 1 Cs at 3.24 Å
O ×6 at 0.2076 0.7945 0.7037; neighbours 1 B at 1.32 Å, 2 Ba at 2.71–2.79 Å, 2 Cs at 3.14–3.20 Å
O ×6 at 0.1646 0.9151 0.2940; neighbours 1 B at 1.31 Å, 2 Ba at 2.70–2.83 Å, 2 Cs at 3.09–3.27 Å
O ×6 at 0.6036 0.3981 0.2861; neighbours 2 B at 1.40 Å, 1 Ba at 3.17 Å, 2 Cs at 3.48–3.95 Å
Volume 166.3 Å³ per formula unit, formation energy -3022 kJ/mol

---

BaCuGdBO5
Space group P4bm (No. 100), 18 atoms in the conventional cell
Cell: a = 5.454 Å, c = 7.356 Å
Ba ×2 at 0.5000 0.5000 0.0081; neighbours 12 O at 2.76–3.20 Å
Gd ×2 at 0.5000 0.5000 0.5163; neighbours 8 O at 2.42 Å
Cu ×2 at 0.0000 0.5000 0.7320; neighbours 5 O at 1.91–2.44 Å
B ×2 at 0.0000 0.5000 0.2520; neighbours 3 O at 1.38 Å
O ×4 at 0.6575 0.1575 0.3413; neighbours 1 B at 1.38 Å, 2 Gd at 2.43 Å, 2 Ba at 3.20 Å
O ×2 at 0.0000 0.5000 0.0639; neighbours 1 B at 1.38 Å, 1 Cu at 2.44 Å, 4 Ba at 2.76 Å
O ×4 at 0.7524 0.2524 0.7140; neighbours 2 Cu at 1.91–1.95 Å, 2 Gd at 2.42 Å, 2 Ba at 2.90 Å
Volume 109.4 Å³ per formula unit, formation energy -2454 kJ/mol

---

Ba2MgCu2Nd2B2O10
Space group P1 (No. 1), 19 atoms in the conventional cell
Cell: a = 5.722 Å, b = 5.923 Å, c = 9.567 Å, α = 102.35 °, β = 105.58 °, γ = 98.06 °
Ba ×1 at 0.1051 0.3983 0.5069; neighbours 6 O at 2.56–3.07 Å
Ba ×1 at 0.7392 0.8982 0.5877; neighbours 6 O at 2.56–2.87 Å
Nd ×1 at 0.3627 0.6322 0.9204; neighbours 6 O at 2.28–2.45 Å
Nd ×1 at 0.9066 0.1597 0.9851; neighbours 6 O at 2.21–2.62 Å
Mg ×1 at 0.2504 0.9092 0.2681; neighbours 5 O at 1.97–2.17 Å
Cu ×1 at 0.7396 0.4762 0.7443; neighbours 3 O at 1.88–2.30 Å
Cu ×1 at 0.3252 0.0978 0.8601; neighbours 2 O at 1.80–1.82 Å
B ×1 at 0.7678 0.9538 0.2670; neighbours 3 O at 1.37–1.40 Å
B ×1 at 0.2613 0.4771 0.2430; neighbours 3 O at 1.35–1.40 Å
O ×1 at 0.6083 0.0510 0.3337; neighbours 1 B at 1.37 Å, 1 Mg at 1.97 Å, 2 Ba at 2.73–3.07 Å
O ×1 at 0.1940 0.5637 0.1163; neighbours 1 B at 1.40 Å, 1 Mg at 2.17 Å, 2 Nd at 2.41–2.55 Å
O ×1 at 0.3573 0.6376 0.3782; neighbours 1 B at 1.35 Å, 1 Mg at 2.17 Å, 2 Ba at 2.56–2.60 Å
O ×1 at 0.9847 0.9233 0.3645; neighbours 1 B at 1.40 Å, 1 Mg at 1.98 Å, 2 Ba at 2.75–2.87 Å
O ×1 at 0.1852 0.2395 0.2275; neighbours 1 B at 1.38 Å, 1 Mg at 2.14 Å, 1 Nd at 2.34 Å, 1 Ba at 2.82 Å
O ×1 at 0.7257 0.9005 0.1121; neighbours 1 B at 1.39 Å, 2 Nd at 2.44 Å
O ×1 at 0.0691 0.8726 0.8561; neighbours 1 Cu at 1.82 Å, 2 Nd at 2.33–2.39 Å, 1 Ba at 2.80 Å
O ×1 at 0.0063 0.3209 0.7681; neighbours 1 Cu at 1.88 Å, 2 Nd at 2.43–2.62 Å, 2 Ba at 2.69–2.82 Å
O ×1 at 0.4911 0.6539 0.7167; neighbours 1 Cu at 1.88 Å, 1 Nd at 2.28 Å, 2 Ba at 2.56–2.60 Å
O ×1 at 0.5932 0.3346 0.9170; neighbours 2 Cu at 1.80–2.30 Å, 2 Nd at 2.21–2.34 Å
Volume 298.3 Å³ per formula unit, formation energy -4920 kJ/mol

---

BaSr3Cu8B8O24
Space group P222 (No. 16), 44 atoms in the conventional cell
Cell: a = 6.774 Å, b = 8.967 Å, c = 8.991 Å
Ba ×1 at 0.5000 0.0000 0.0000; neighbours 8 O at 2.69–2.74 Å
Sr ×1 at 0.5000 0.5000 0.5000; neighbours 8 O at 2.59–2.67 Å
Sr ×1 at 0.0000 0.0000 0.0000; neighbours 8 O at 2.58–2.64 Å
Sr ×1 at 0.0000 0.5000 0.5000; neighbours 8 O at 2.59–2.65 Å
Cu ×4 at 0.2032 0.8844 0.3859; neighbours 4 O at 1.92–1.95 Å
Cu ×4 at 0.7158 0.3866 0.8844; neighbours 4 O at 1.92–1.95 Å
B ×4 at 0.7686 0.2070 0.7033; neighbours 3 O at 1.37 Å
B ×4 at 0.2558 0.7037 0.2059; neighbours 3 O at 1.37 Å
O ×4 at 0.7429 0.3559 0.6704; neighbours 1 B at 1.38 Å, 1 Cu at 1.95 Å, 2 Sr at 2.59–2.65 Å
O ×4 at 0.2309 0.8528 0.1742; neighbours 1 B at 1.38 Å, 1 Cu at 1.93 Å, 1 Sr at 2.58 Å, 1 Ba at 2.74 Å
O ×4 at 0.7597 0.3293 0.3551; neighbours 1 B at 1.38 Å, 1 Cu at 1.95 Å, 2 Sr at 2.59–2.67 Å
O ×4 at 0.2439 0.8244 0.8529; neighbours 1 B at 1.38 Å, 1 Cu at 1.93 Å, 1 Sr at 2.64 Å, 1 Ba at 2.69 Å
O ×4 at 0.8090 0.1003 0.5990; neighbours 1 B at 1.37 Å, 2 Cu at 1.92–1.94 Å
O ×4 at 0.2999 0.5999 0.0992; neighbours 1 B at 1.37 Å, 2 Cu at 1.92–1.94 Å
Volume 546.1 Å³ per formula unit, formation energy -9391 kJ/mol

# Relaxed crystal structures (±1.2 kcal/mol per atom)

### Ba3DyB9O18
Space group P6_3/m (No. 176), 62 atoms in the conventional cell
Cell: a = 7.180 Å, c = 16.741 Å
Ba ×4 at 0.3333 0.6667 0.3696; neighbours 9 O at 2.70–2.98 Å
Ba ×2 at 0.0000 0.0000 0.2500; neighbours 12 O at 2.73–3.30 Å
Dy ×2 at 0.0000 0.0000 0.5000; neighbours 6 O at 2.27 Å
B ×12 at 0.8364 0.2858 0.4169; neighbours 3 O at 1.32–1.40 Å
B ×6 at 0.6214 0.1159 0.2500; neighbours 3 O at 1.32–1.41 Å
O ×6 at 0.8333 0.2904 0.2500; neighbours 2 B at 1.40 Å, 1 Ba at 2.88 Å
O ×6 at 0.3315 0.4141 0.2500; neighbours 1 B at 1.32 Å, 3 Ba at 2.70–2.73 Å
O ×12 at 0.9986 0.2475 0.4162; neighbours 1 B at 1.32 Å, 1 Dy at 2.27 Å, 2 Ba at 2.87–3.30 Å
O ×12 at 0.6209 0.1228 0.4180; neighbours 2 B at 1.40 Å, 1 Ba at 2.98 Å
Volume 373.7 Å³ per formula unit, formation energy -2182 kcal/mol

---

### Ba3ErB9O18
Space group P6_3/m (No. 176), 62 atoms in the conventional cell
Cell: a = 7.174 Å, c = 16.665 Å
Ba ×4 at 0.3333 0.6667 0.3703; neighbours 9 O at 2.70–2.97 Å
Ba ×2 at 0.0000 0.0000 0.2500; neighbours 12 O at 2.73–3.30 Å
Er ×2 at 0.0000 0.0000 0.5000; neighbours 6 O at 2.25 Å
B ×12 at 0.8359 0.2847 0.4175; neighbours 3 O at 1.32–1.40 Å
B ×6 at 0.6211 0.1157 0.2500; neighbours 3 O at 1.32–1.41 Å
O ×6 at 0.8332 0.2901 0.2500; neighbours 2 B at 1.40 Å, 1 Ba at 2.87 Å
O ×6 at 0.3315 0.4146 0.2500; neighbours 1 B at 1.32 Å, 3 Ba at 2.70–2.73 Å
O ×12 at 0.9975 0.2454 0.4171; neighbours 1 B at 1.32 Å, 1 Er at 2.25 Å, 2 Ba at 2.87–3.30 Å
O ×12 at 0.6198 0.1223 0.4184; neighbours 2 B at 1.40 Å, 1 Ba at 2.97 Å
Volume 371.3 Å³ per formula unit, formation energy -2186 kcal/mol

---

### Ba8EuB6N12
Space group Pm-3m (No. 221), 27 atoms in the conventional cell
Cell: a = 7.931 Å
Ba ×8 at 0.2382 0.2382 0.7618; neighbours 6 N at 2.77–2.98 Å
Eu ×1 at 0.5000 0.5000 0.5000; neighbours 6 N at 2.61 Å
B ×3 at 0.0000 0.5000 0.5000; neighbours 2 N at 1.35 Å
B ×3 at 0.5000 0.0000 0.0000; neighbours 2 N at 1.34 Å
N ×6 at 0.0000 0.0000 0.6692; neighbours 1 B at 1.34 Å, 4 Ba at 2.77 Å
N ×6 at 0.5000 0.5000 0.1706; neighbours 1 B at 1.35 Å, 1 Eu at 2.61 Å, 4 Ba at 2.98 Å
Volume 498.8 Å³ per formula unit, formation energy -727 kcal/mol

---

### BaB2F8
Space group C2/m (No. 12), 22 atoms in the conventional cell
Cell: a = 12.448 Å, b = 4.992 Å, c = 4.709 Å, β = 111.78 °
Ba ×2 at 0.0000 0.0000 0.0000; neighbours 14 F at 2.67–3.32 Å
B ×4 at 0.6522 0.0000 0.7120; neighbours 4 F at 1.38–1.41 Å
F ×8 at 0.6152 0.7705 0.5337; neighbours 1 B at 1.39 Å, 2 Ba at 2.74–3.32 Å
F ×4 at 0.7289 0.5000 0.1439; neighbours 1 B at 1.38 Å, 1 Ba at 2.67 Å
F ×4 at 0.6000 0.0000 0.9321; neighbours 1 B at 1.41 Å, 2 Ba at 2.86 Å
Volume 135.8 Å³ per formula unit, formation energy -895 kcal/mol